# Polymorphs of FeNb4S8 (calculated, ±8 kJ/mol)

a) P6_3/mmc, 230.8 Å³ per formula unit, relative energy 0.0 kJ/mol; a = 6.640 Å, c = 12.088 Å
   Nb (0.000, 0.000, 0.750): 6 S at 2.48 Å
   Nb (0.988, 0.494, 0.250): 6 S at 2.44–2.49 Å
   Fe (0.000, 0.000, 0.000): 6 S at 2.44 Å
   S (0.667, 0.333, 0.383): 3 Nb at 2.44 Å
   S (0.663, 0.831, 0.378): 1 Fe at 2.44 Å, 3 Nb at 2.48 Å

b) C2/m, 229.5 Å³ per formula unit, relative energy 39.5 kJ/mol; a = 24.666 Å, b = 3.323 Å, c = 5.751 Å, β = 103.1 °
   Nb (0.628, 0.000, 0.637): 6 S at 2.46–2.49 Å
   Nb (0.629, 0.500, 0.126): 6 S at 2.44–2.51 Å
   Fe (0.000, 0.000, 0.000): 6 S at 2.41–2.46 Å
   S (0.807, 0.000, 0.141): 3 Nb at 2.44–2.46 Å
   S (0.808, 0.500, 0.638): 3 Nb at 2.46–2.48 Å
   S (0.563, 0.000, 0.237): 2 Fe at 2.46 Å, 3 Nb at 2.49–2.51 Å
   S (0.562, 0.500, 0.730): 1 Fe at 2.41 Å, 3 Nb at 2.47–2.49 Å


# Polymorphs of FeNbO4 (±4 kJ/mol)

1) I-4m2, 73.0 Å³ per formula unit, relative energy 38.7 kJ/mol; a = 3.858 Å, c = 9.815 Å
   Nb: 6 O at 1.96–1.98 Å
   Fe: 6 O at 1.99–2.09 Å
   O: 1 to 2 Nb at 1.96–1.98 Å, 1 to 2 Fe at 1.99–2.09 Å
2) Pna2_1, 64.7 Å³ per formula unit, relative energy 14.1 kJ/mol; a = 5.589 Å, b = 9.281 Å, c = 4.987 Å
   Nb: 6 O at 1.88–2.17 Å
   Fe: 6 O at 1.89–2.14 Å
   O: 1 to 2 Nb at 1.88–2.17 Å, 1 to 2 Fe at 1.89–2.14 Å
3) P2, 64.6 Å³ per formula unit, relative energy 15.3 kJ/mol; a = 4.623 Å, b = 5.602 Å, c = 9.983 Å, β = 90.2 °
   Nb: 6 O at 1.86–2.17 Å
   Fe: 6 O at 1.91–2.18 Å
   O: 1 to 2 Nb at 1.86–2.17 Å, 1 to 2 Fe at 1.91–2.18 Å
4) P2/c, 64.4 Å³ per formula unit, relative energy 0.0 kJ/mol; a = 4.627 Å, b = 5.602 Å, c = 4.972 Å, β = 90.5 °
   Nb: 6 O at 1.88–2.14 Å
   Fe: 6 O at 1.95–2.08 Å
   O: 1 to 2 Nb at 1.88–2.14 Å, 1 to 2 Fe at 1.95–2.08 Å


# Polymorphs of FeNi (±7 meV/atom)

a) R-3m, 22.5 Å³ per formula unit, energy above the lowest 70 meV/atom; a = 2.511 Å, c = 12.358 Å
   Fe (0.333, 0.667, 0.667): 6 Fe at 2.51 Å, 6 Ni at 2.52 Å
   Ni (0.667, 0.333, 0.833): 6 Ni at 2.51 Å, 6 Fe at 2.52 Å
b) P4/mmm, 22.4 Å³ per formula unit, energy above the lowest 0 meV/atom; a = 2.507 Å, c = 3.569 Å
   Fe (0.000, 0.000, 0.000): 8 Fe at 2.51–3.55 Å, 8 Ni at 2.52 Å
   Ni (0.500, 0.500, 0.500): 4 Ni at 2.51 Å, 8 Fe at 2.52 Å